## Crystal structures (calculated, ±0.03 eV per atom)

Na2MoO2
Space group P1 (No. 1), 20 atoms in the conventional cell
Cell: a = 6.648 Å, b = 6.749 Å, c = 7.495 Å, α = 98.48 °, β = 102.92 °, γ = 107.75 °
Na ×1 at 0.4328 0.7197 0.3889
Na ×1 at 0.8159 0.6270 0.2102
Na ×1 at 0.1766 0.8778 0.5847
Na ×1 at 0.1337 0.4037 0.0445
Na ×1 at 0.2849 0.4169 0.6545
Na ×1 at 0.0553 0.9042 0.0058
Na ×1 at 0.4904 0.2041 0.9208
Na ×1 at 0.5157 0.7718 0.9307
Mo ×1 at 0.8589 0.2000 0.3365
Mo ×1 at 0.5113 0.2407 0.3492
Mo ×1 at 0.8210 0.4621 0.6990
Mo ×1 at 0.8152 0.1134 0.6663
O ×1 at 0.0677 0.4656 0.3494
O ×1 at 0.2926 0.9814 0.3187
O ×1 at 0.1264 0.6398 0.7994
O ×1 at 0.8103 0.9556 0.1665
O ×1 at 0.5511 0.9395 0.6983
O ×1 at 0.4689 0.4297 0.2047
O ×1 at 0.6691 0.5171 0.8703
O ×1 at 0.1023 0.1299 0.8017
Volume 75.9 Å³ per formula unit, formation energy -7.22 eV per formula unit

NaMoO3
Space group Pm-3m (No. 221), 5 atoms in the conventional cell
Cell: a = 3.855 Å
Na ×1 at 0.5000 0.5000 0.5000
Mo ×1 at 0.0000 0.0000 0.0000
O ×3 at 0.5000 0.0000 0.0000
Volume 57.3 Å³ per formula unit, formation energy -10.59 eV per formula unit

Na2Mo3O13
Space group P1 (No. 1), 18 atoms in the conventional cell
Cell: a = 3.810 Å, b = 8.460 Å, c = 8.744 Å, α = 105.69 °, β = 102.18 °, γ = 102.50 °
Na ×1 at 0.3834 0.2261 0.6430
Na ×1 at 0.4828 0.6576 0.3237
Mo ×1 at 0.8737 0.9472 0.7811
Mo ×1 at 0.0865 0.9919 0.2009
Mo ×1 at 0.6360 0.2580 0.0676
O ×1 at 0.3974 0.0066 0.8426
O ×1 at 0.5639 0.0397 0.1619
O ×1 at 0.8501 0.1107 0.6938
O ×1 at 0.0470 0.8266 0.2822
O ×1 at 0.7115 0.7657 0.6117
O ×1 at 0.2040 0.1755 0.3714
O ×1 at 0.0936 0.1960 0.0537
O ×1 at 0.8658 0.8632 0.9650
O ×1 at 0.8552 0.4580 0.6119
O ×1 at 0.1895 0.5020 0.6358
O ×1 at 0.7974 0.4241 0.2517
O ×1 at 0.6074 0.3642 0.9276
O ×1 at 0.2822 0.6138 0.0021
Volume 253.8 Å³ per formula unit, formation energy -27.46 eV per formula unit

NaMo3O6
Space group P1 (No. 1), 10 atoms in the conventional cell
Cell: a = 2.851 Å, b = 3.830 Å, c = 10.479 Å, α = 92.93 °, β = 97.53 °, γ = 102.82 °
Na ×1 at 0.4963 0.0425 0.7071
Mo ×1 at 0.9730 0.4093 0.4334
Mo ×1 at 0.3079 0.0316 0.2312
Mo ×1 at 0.7679 0.6122 0.0248
O ×1 at 0.3343 0.9773 0.4274
O ×1 at 0.0714 0.4368 0.6049
O ×1 at 0.6942 0.6128 0.2400
O ×1 at 0.7645 0.1177 0.0875
O ×1 at 0.9987 0.8078 0.8627
O ×1 at 0.0915 0.4521 0.8810
Volume 110.2 Å³ per formula unit, formation energy -12.40 eV per formula unit

Na2MoO4
Space group Fddd (No. 70), 56 atoms in the conventional cell, origin choice 2
Cell: a = 6.369 Å, b = 10.306 Å, c = 12.658 Å
Na ×16 at 0.8750 0.1949 0.8750
Mo ×8 at 0.3750 0.8750 0.3750
O ×32 at 0.7824 0.2292 0.7023
Volume 103.9 Å³ per formula unit, formation energy -15.07 eV per formula unit

NaMo3P2O14
Space group P2_1/m (No. 11), 40 atoms in the conventional cell
Cell: a = 8.110 Å, b = 6.380 Å, c = 10.495 Å, β = 111.56 °
Na ×2 at 0.5109 0.2500 0.2382
Mo ×2 at 0.2631 0.2500 0.8301
Mo ×2 at 0.8263 0.2500 0.8767
Mo ×2 at 0.2485 0.2500 0.5093
P ×2 at 0.8780 0.2500 0.1997
P ×2 at 0.8427 0.2500 0.5602
O ×2 at 0.0702 0.2500 0.8850
O ×2 at 0.4367 0.2500 0.9787
O ×4 at 0.2428 0.9386 0.8101
O ×2 at 0.3757 0.2500 0.7050
O ×2 at 0.4031 0.2500 0.4392
O ×4 at 0.7014 0.4670 0.8677
O ×4 at 0.2318 0.9401 0.5317
O ×2 at 0.0350 0.2500 0.3344
O ×2 at 0.9471 0.2500 0.0820
O ×2 at 0.7732 0.2500 0.6766
O ×2 at 0.0450 0.2500 0.6148
Volume 252.5 Å³ per formula unit, formation energy -44.28 eV per formula unit